# Crystal structures (calculated, ±5 kJ/mol per atom)

### Rb2AgPrI6
Space group Fm-3m (No. 225), 40 atoms in the conventional cell
Cell: a = 12.037 Å
Rb ×8 at 0.2500 0.2500 0.7500
Pr ×4 at 0.5000 0.0000 0.0000
Ag ×4 at 0.0000 0.5000 0.5000
I ×24 at 0.7459 0.5000 0.0000
Volume 436.0 Å³ per formula unit, formation energy -1313 kJ/mol
Same arrangement of atoms: Ba2CoUO6, Sr2AlTaO6, Ba2HgUO6, Cs2HgGaBr6

### NdCd3
Space group Fm-3m (No. 225), 16 atoms in the conventional cell
Cell: a = 7.173 Å
Nd ×4 at 0.5000 0.0000 0.5000
Cd ×8 at 0.7500 0.7500 0.2500
Cd ×4 at 0.5000 0.0000 0.0000
Volume 92.3 Å³ per formula unit, formation energy -130 kJ/mol
Same arrangement of atoms: Pd3Bi, Ta3Ru, Na3As, Fe3Si

### ScFe6Ga6
Space group Immm (No. 71), 26 atoms in the conventional cell
Cell: a = 4.978 Å, b = 8.402 Å, c = 8.569 Å
Sc ×2 at 0.0000 0.5000 0.5000
Ga ×4 at 0.0000 0.8275 0.5000
Ga ×4 at 0.5000 0.0000 0.3410
Ga ×4 at 0.0000 0.0000 0.8228
Fe ×4 at 0.5000 0.2568 0.5000
Fe ×8 at 0.7500 0.2500 0.7500
Volume 179.2 Å³ per formula unit, formation energy -392 kJ/mol